# Crystal structures (calculated, ±1.2 kcal/mol per atom)

LiRh2Sb
Space group Fm-3m (No. 225), 16 atoms in the conventional cell
Cell: a = 6.093 Å
Li ×4; neighbours 8 Rh at 2.64 Å, 6 Sb at 3.05 Å
Sb ×4; neighbours 8 Rh at 2.64 Å, 6 Li at 3.05 Å
Rh ×8; neighbours 4 Sb at 2.64 Å, 4 Li at 2.64 Å, 6 Rh at 3.05 Å
Volume 56.6 Å³ per formula unit, formation energy -56 kcal/mol

KInCl3
Space group Fm-3m (No. 225), 40 atoms in the conventional cell
Cell: a = 10.823 Å
K ×8; neighbours 12 Cl at 3.83 Å
In ×4; neighbours 6 Cl at 2.92 Å
In ×4; neighbours 6 Cl at 2.49 Å
Cl ×24; neighbours 2 In at 2.49–2.92 Å, 4 K at 3.83 Å
Volume 158.5 Å³ per formula unit, formation energy -183 kcal/mol

AgMg2TaO6
Space group P2_1/m (No. 11), 20 atoms in the conventional cell
Cell: a = 5.541 Å, b = 7.258 Å, c = 5.656 Å, β = 103.21 °
Mg ×2; neighbours 8 O at 2.08–2.56 Å
Mg ×2; neighbours 6 O at 1.98–2.55 Å
Ta ×2; neighbours 6 O at 1.92–2.00 Å
Ag ×2; neighbours 6 O at 1.97–2.72 Å
O ×4; neighbours 1 Ag at 1.97 Å, 1 Ta at 2.00 Å, 2 Mg at 2.08–2.56 Å
O ×4; neighbours 1 Ta at 1.92 Å, 3 Mg at 1.98–2.55 Å, 1 Ag at 2.72 Å
O ×2; neighbours 2 Ta at 2.00 Å, 2 Mg at 2.01–2.48 Å
O ×2; neighbours 2 Mg at 2.02–2.20 Å, 2 Ag at 2.06 Å
Volume 110.7 Å³ per formula unit, formation energy -514 kcal/mol

Al2BiS4
Space group P4/nnc (No. 126), 28 atoms in the conventional cell
Cell: a = 7.467 Å, c = 11.837 Å
Al ×4; neighbours 4 S at 2.26 Å
Al ×4; neighbours 4 S at 2.26 Å
Bi ×4; neighbours 4 S at 2.83 Å
S ×16; neighbours 2 Al at 2.26 Å, 1 Bi at 2.83 Å
Volume 165.0 Å³ per formula unit, formation energy -166 kcal/mol

NaLaGa4Se8
Space group Fddd (No. 70), 224 atoms in the conventional cell
Cell: a = 12.683 Å, b = 21.058 Å, c = 21.087 Å
Na ×16; neighbours 8 Se at 3.10–3.24 Å
La ×8; neighbours 8 Se at 3.13 Å
La ×8; neighbours 8 Se at 3.12–3.15 Å
Ga ×32; neighbours 4 Se at 2.37–2.43 Å
Ga ×32; neighbours 4 Se at 2.38–2.43 Å
Se ×32; neighbours 2 Ga at 2.38–2.43 Å, 1 Na at 3.11 Å, 1 La at 3.14 Å
Se ×32; neighbours 2 Ga at 2.42 Å, 1 La at 3.13 Å, 1 Na at 3.24 Å
Se ×32; neighbours 2 Ga at 2.41–2.43 Å, 1 La at 3.15 Å, 1 Na at 3.19 Å
Se ×32; neighbours 2 Ga at 2.37–2.43 Å, 1 Na at 3.10 Å, 1 La at 3.12 Å
Volume 352.0 Å³ per formula unit, formation energy -366 kcal/mol

Sr3MgO4
Space group Pmmm (No. 47), 8 atoms in the conventional cell
Cell: a = 3.461 Å, b = 5.007 Å, c = 7.023 Å
Sr ×2; neighbours 6 O at 2.41–2.52 Å
Sr ×1; neighbours 6 O at 2.50–2.63 Å
Mg ×1; neighbours 6 O at 2.31–2.50 Å
O ×1; neighbours 6 Sr at 2.50–2.52 Å
O ×2; neighbours 2 Mg at 2.31 Å, 4 Sr at 2.51–2.63 Å
O ×1; neighbours 4 Sr at 2.41 Å, 2 Mg at 2.50 Å
Volume 121.7 Å³ per formula unit, formation energy -535 kcal/mol

LiBa6IrNb2Cl2O12
Space group P-3m1 (No. 164), 24 atoms in the conventional cell
Cell: a = 5.924 Å, c = 14.925 Å
Ba ×2; neighbours 3 O at 2.41 Å, 4 Cl at 3.21–3.62 Å
Ba ×2; neighbours 9 O at 2.56–3.01 Å, 1 Cl at 3.36 Å
Ba ×2; neighbours 12 O at 2.92–3.19 Å
Li ×1
Nb ×2; neighbours 6 O at 1.89–2.13 Å, 1 Ir at 2.70 Å
Ir ×1; neighbours 6 O at 2.05 Å, 2 Nb at 2.70 Å
Cl ×2; neighbours 5 Ba at 3.21–3.62 Å
O ×6; neighbours 1 Ir at 2.05 Å, 1 Nb at 2.13 Å, 4 Ba at 2.56–2.98 Å
O ×6; neighbours 1 Nb at 1.89 Å, 4 Ba at 2.41–3.19 Å
Volume 453.6 Å³ per formula unit, formation energy -1493 kcal/mol

K2AgVSe4
Space group Fddd (No. 70), 64 atoms in the conventional cell
Cell: a = 5.932 Å, b = 13.181 Å, c = 22.767 Å
K ×16; neighbours 8 Se at 3.33–3.74 Å
V ×8; neighbours 4 Se at 2.31 Å
Ag ×8; neighbours 4 Se at 2.60 Å
Se ×32; neighbours 1 V at 2.31 Å, 1 Ag at 2.60 Å, 4 K at 3.33–3.74 Å
Volume 222.5 Å³ per formula unit, formation energy -172 kcal/mol